## Relaxed crystal structure (computed, ±0.03 eV/atom)

### Li4TiS4
Space group Cmcm (No. 63), 36 atoms in the conventional cell
Cell: a = 9.582 Å, b = 9.165 Å, c = 7.726 Å
Li ×8 at 0.8399 0.5000 0.5000
Li ×8 at 0.6528 0.7355 0.2500
Ti ×4 at 0.5000 0.6606 0.7500
S ×8 at 0.6988 0.5286 0.7500
S ×8 at 0.5000 0.7954 0.9969
Volume 169.6 Å³ per formula unit, formation energy -1.460 eV/atom

## Relaxed crystal structures (±1.2 kcal/mol per atom)

SrFe4Bi4TiO15
Space group Cm (No. 8), 50 atoms in the conventional cell
Cell: a = 5.651 Å, b = 27.880 Å, c = 3.989 Å, β = 91.26 °
Sr ×2 at 0.4657 0.0000 0.5245; neighbours 12 O at 2.65–3.10 Å
Ti ×2 at 0.4385 0.5000 0.0204; neighbours 6 O at 1.81–2.19 Å
Fe ×4 at 0.4710 0.9013 0.0386; neighbours 6 O at 1.91–2.13 Å
Fe ×4 at 0.9657 0.8014 0.0327; neighbours 6 O at 1.92–2.13 Å
Bi ×4 at 0.0345 0.9021 0.4571; neighbours 6 O at 2.15–2.89 Å
Bi ×4 at 0.5355 0.7979 0.4581; neighbours 6 O at 2.16–2.90 Å
O ×4 at 0.6729 0.6444 0.0778; neighbours 2 Fe at 1.92–2.12 Å, 2 Bi at 2.15–2.89 Å
O ×4 at 0.6699 0.8456 0.0812; neighbours 2 Fe at 1.92–2.09 Å, 2 Bi at 2.16–2.90 Å
O ×4 at 0.1893 0.7495 0.0900; neighbours 2 Fe at 1.93–2.13 Å, 2 Bi at 2.17–2.77 Å
O ×4 at 0.2001 0.5484 0.0678; neighbours 1 Fe at 1.91 Å, 1 Ti at 1.92 Å, 2 Sr at 2.65–2.85 Å, 1 Bi at 2.79 Å
O ×4 at 0.1883 0.9508 0.0903; neighbours 1 Ti at 1.98 Å, 1 Fe at 2.13 Å, 1 Bi at 2.19 Å, 2 Sr at 2.69–3.10 Å
O ×4 at 0.9131 0.5968 0.5583; neighbours 2 Fe at 1.94–2.11 Å, 1 Bi at 2.17 Å, 1 Sr at 2.72 Å
O ×4 at 0.9159 0.7999 0.5554; neighbours 2 Fe at 1.92–2.11 Å, 2 Bi at 2.18–2.84 Å
O ×2 at 0.4554 0.5000 0.5686; neighbours 2 Ti at 1.81–2.19 Å, 2 Sr at 2.77–2.89 Å, 2 Bi at 2.80 Å
Volume 314.1 Å³ per formula unit, formation energy -1055 kcal/mol

NbBr3O
Space group P2_1/c (No. 14), 20 atoms in the conventional cell
Cell: a = 3.930 Å, b = 11.479 Å, c = 12.097 Å, β = 108.36 °
Nb ×4 at 0.3075 0.6259 0.3741; neighbours 2 O at 1.76–2.18 Å, 4 Br at 2.43–2.69 Å
Br ×4 at 0.1684 0.6043 0.1650; neighbours 1 Nb at 2.43 Å
Br ×4 at 0.6069 0.1650 0.6043; neighbours 1 Nb at 2.43 Å
Br ×4 at 0.3975 0.3940 0.3940; neighbours 2 Nb at 2.69 Å
O ×4 at 0.8702 0.6171 0.3830; neighbours 2 Nb at 1.76–2.18 Å
Volume 129.5 Å³ per formula unit, formation energy -172 kcal/mol

CsTiNbO4F2
Space group C2 (No. 5), 36 atoms in the conventional cell
Cell: a = 10.323 Å, b = 10.438 Å, c = 7.271 Å, β = 134.09 °
Cs ×2 at 0.5000 0.3654 0.5000; neighbours 11 O at 3.16–3.78 Å, 7 F at 3.32–3.83 Å
Cs ×2 at 0.5000 0.6385 0.0000; neighbours 13 O at 3.09–3.89 Å, 5 F at 3.20–3.67 Å
Ti ×4 at 0.7432 0.7645 0.7523; neighbours 3 O at 1.73–2.06 Å, 3 F at 1.97–2.03 Å
Nb ×4 at 0.4662 0.0002 0.7188; neighbours 5 O at 1.81–2.18 Å, 1 F at 2.15 Å
O ×4 at 0.7007 0.8713 0.5139; neighbours 1 Ti at 1.84 Å, 1 Nb at 1.89 Å, 3 Cs at 3.16–3.82 Å
O ×4 at 0.6849 0.8682 0.8699; neighbours 1 Ti at 1.73 Å, 1 Nb at 2.18 Å, 3 Cs at 3.29–3.89 Å
O ×2 at 0.5000 0.9343 0.0000; neighbours 2 Nb at 1.94 Å, 3 Cs at 3.09–3.78 Å
O ×2 at 0.5000 0.0594 0.5000; neighbours 2 Nb at 1.95 Å, 3 Cs at 3.19–3.80 Å
O ×4 at 0.6907 0.1243 0.3697; neighbours 1 Nb at 1.81 Å, 1 Ti at 2.06 Å, 3 Cs at 3.30–3.77 Å
F ×2 at 0.5000 0.6836 0.5000; neighbours 2 Ti at 1.99 Å, 3 Cs at 3.32–3.67 Å
F ×4 at 0.6896 0.1250 0.9985; neighbours 1 Ti at 2.03 Å, 1 Nb at 2.15 Å, 3 Cs at 3.20–3.83 Å
F ×2 at 0.5000 0.3118 0.0000; neighbours 2 Ti at 1.97 Å, 3 Cs at 3.41–3.68 Å
Volume 140.7 Å³ per formula unit, formation energy -647 kcal/mol

Li9Co5Mn2O16
Space group P1 (No. 1), 32 atoms in the conventional cell
Cell: a = 4.952 Å, b = 7.419 Å, c = 7.434 Å, α = 98.04 °, β = 102.52 °, γ = 102.50 °
Li ×1 at 0.5013 0.8699 0.1311; neighbours 6 O at 2.05–2.12 Å
Li ×1 at 0.5002 0.5011 0.9939; neighbours 6 O at 1.95–2.12 Å
Li ×1 at 0.4958 0.1274 0.8638; neighbours 6 O at 2.03–2.14 Å
Li ×1 at 0.4806 0.7341 0.7335; neighbours 6 O at 1.96–2.19 Å
Li ×1 at 0.5016 0.3829 0.6195; neighbours 6 O at 2.03–2.13 Å
Li ×1 at 0.4995 0.0005 0.5015; neighbours 6 O at 1.98–2.13 Å
Li ×1 at 0.5044 0.6253 0.3913; neighbours 6 O at 1.99–2.19 Å
Li ×1 at 0.5166 0.2592 0.2680; neighbours 6 O at 1.96–2.19 Å
Li ×1 at 0.9998 0.5018 0.5065; neighbours 6 O at 1.98–2.07 Å
Mn ×1 at 0.9989 0.9971 0.9975; neighbours 6 O at 1.88–1.93 Å
Mn ×1 at 0.0028 0.3806 0.1318; neighbours 6 O at 1.84–1.98 Å
Co ×1 at 0.9985 0.6232 0.8714; neighbours 6 O at 1.88–1.96 Å
Co ×1 at 0.9995 0.2514 0.7468; neighbours 6 O at 1.88–1.96 Å
Co ×1 at 0.9988 0.8726 0.6229; neighbours 6 O at 1.89–1.96 Å
Co ×1 at 1.0000 0.1266 0.3762; neighbours 6 O at 1.88–1.96 Å
Co ×1 at 0.0019 0.7493 0.2526; neighbours 6 O at 1.88–1.95 Å
O ×1 at 0.2207 0.9939 0.2401; neighbours 1 Mn at 1.90 Å, 2 Co at 1.93–1.96 Å, 3 Li at 2.07–2.14 Å
O ×1 at 0.2220 0.6187 0.1224; neighbours 1 Mn at 1.88 Å, 2 Co at 1.93–1.96 Å, 3 Li at 2.05–2.16 Å
O ×1 at 0.2210 0.2417 0.9959; neighbours 2 Mn at 1.91–1.98 Å, 1 Co at 1.96 Å, 3 Li at 2.09–2.19 Å
O ×1 at 0.2199 0.8715 0.8719; neighbours 1 Mn at 1.89 Å, 2 Co at 1.93 Å, 3 Li at 2.10–2.15 Å
O ×1 at 0.2263 0.4940 0.7589; neighbours 2 Co at 1.88 Å, 4 Li at 1.95–2.11 Å
O ×1 at 0.2158 0.1220 0.6186; neighbours 3 Co at 1.89–1.94 Å, 3 Li at 2.03–2.13 Å
O ×1 at 0.2275 0.7599 0.4937; neighbours 2 Co at 1.88 Å, 4 Li at 1.98–2.07 Å
O ×1 at 0.2294 0.3651 0.3595; neighbours 1 Mn at 1.85 Å, 1 Co at 1.92 Å, 4 Li at 1.96–2.07 Å
O ×1 at 0.7785 0.7588 0.0054; neighbours 1 Mn at 1.88 Å, 2 Co at 1.95–1.96 Å, 3 Li at 2.07–2.19 Å
O ×1 at 0.7811 0.3791 0.8797; neighbours 2 Co at 1.91 Å, 1 Mn at 1.95 Å, 3 Li at 2.05–2.13 Å
O ×1 at 0.7776 0.0042 0.7588; neighbours 1 Mn at 1.89 Å, 2 Co at 1.95 Å, 3 Li at 2.05–2.17 Å
O ×1 at 0.7715 0.6372 0.6379; neighbours 2 Co at 1.88 Å, 4 Li at 1.96–2.03 Å
O ×1 at 0.7724 0.2394 0.5048; neighbours 2 Co at 1.88 Å, 4 Li at 1.98–2.13 Å
O ×1 at 0.7854 0.8792 0.3792; neighbours 3 Co at 1.90–1.92 Å, 3 Li at 2.05–2.13 Å
O ×1 at 0.7724 0.5022 0.2382; neighbours 1 Mn at 1.84 Å, 1 Co at 1.91 Å, 4 Li at 2.01–2.19 Å
O ×1 at 0.7781 0.1300 0.1265; neighbours 2 Mn at 1.93 Å, 1 Co at 1.95 Å, 3 Li at 2.12–2.14 Å
Volume 255.3 Å³ per formula unit, formation energy -1402 kcal/mol

LiVOF2
Space group P1 (No. 1), 60 atoms in the conventional cell
Cell: a = 5.498 Å, b = 5.509 Å, c = 22.552 Å, α = 90.05 °, β = 90.09 °, γ = 119.83 °
Li ×1 at 0.3322 0.3271 0.6235; neighbours 3 F at 1.88–1.91 Å, 2 O at 2.03–2.05 Å
Li ×1 at 0.6669 0.9934 0.6241; neighbours 3 F at 1.90–1.93 Å, 2 O at 2.04 Å
Li ×1 at 0.6719 0.0067 0.1234; neighbours 5 F at 1.84–2.00 Å
Li ×1 at 0.9904 0.3304 0.3743; neighbours 3 F at 1.91–1.94 Å, 2 O at 2.02 Å
Li ×1 at 0.0014 0.3333 0.8747; neighbours 5 F at 1.89–1.94 Å
Li ×1 at 0.6757 0.6725 0.8746; neighbours 5 F at 1.85–1.96 Å
Li ×1 at 0.3406 0.3405 0.1240; neighbours 3 F at 1.90–1.93 Å, 2 O at 2.04 Å
Li ×1 at 0.0004 0.6752 0.1243; neighbours 3 F at 1.90–1.92 Å, 2 O at 2.04 Å
Li ×1 at 0.9908 0.6569 0.6241; neighbours 5 F at 1.84–2.00 Å
Li ×1 at 0.3390 0.0013 0.8742; neighbours 3 F at 1.91–1.95 Å, 2 O at 2.02 Å
Li ×1 at 0.3249 0.9951 0.3742; neighbours 5 F at 1.86–1.96 Å
Li ×1 at 0.6640 0.6655 0.3747; neighbours 5 F at 1.89–1.94 Å
V ×1 at 0.6528 0.3354 0.9895; neighbours 3 O at 1.94–2.02 Å, 4 F at 2.07–2.14 Å
V ×1 at 0.6860 0.3509 0.2362; neighbours 3 O at 1.95–2.01 Å, 4 F at 2.10–2.17 Å
V ×1 at 0.0167 0.0162 0.7360; neighbours 3 O at 1.94–2.01 Å, 4 F at 2.10–2.18 Å
V ×1 at 0.6303 0.3003 0.7363; neighbours 3 O at 1.95–1.96 Å, 4 F at 2.11–2.18 Å
V ×1 at 0.6631 0.3141 0.4895; neighbours 3 O at 1.95–2.01 Å, 4 F at 2.07–2.14 Å
V ×1 at 0.3326 0.6479 0.5151; neighbours 3 O at 1.92–2.10 Å, 4 F at 2.01–2.22 Å
V ×1 at 0.2995 0.6355 0.2620; neighbours 3 O at 1.90–2.01 Å, 4 F at 2.03–2.26 Å
V ×1 at 0.0152 0.0221 0.2361; neighbours 3 O at 1.95–2.01 Å, 4 F at 2.10–2.17 Å
V ×1 at 0.3515 0.6797 0.7620; neighbours 3 O at 1.90–2.08 Å, 4 F at 2.04–2.25 Å
V ×1 at 0.3169 0.6663 0.0151; neighbours 3 O at 1.92–2.09 Å, 4 F at 2.01–2.23 Å
V ×1 at 0.0333 0.9961 0.9895; neighbours 3 O at 1.95 Å, 4 F at 2.13–2.17 Å
V ×1 at 0.0031 0.0345 0.4894; neighbours 3 O at 1.95 Å, 4 F at 2.13–2.18 Å
O ×1 at 0.3233 0.0301 0.7851; neighbours 3 V at 1.95–2.08 Å, 1 Li at 2.02 Å
O ×1 at 0.3485 0.9556 0.9631; neighbours 3 V at 1.92–2.01 Å, 1 Li at 2.02 Å
O ×1 at 0.3355 0.3036 0.0338; neighbours 3 V at 1.94–2.09 Å, 1 Li at 2.04 Å
O ×1 at 0.3452 0.3761 0.2144; neighbours 3 V at 1.90–2.01 Å, 1 Li at 2.05 Å
O ×1 at 0.6966 0.0288 0.5338; neighbours 3 V at 1.95–2.10 Å, 1 Li at 2.04 Å
O ×1 at 0.6371 0.9591 0.7142; neighbours 3 V at 1.90–2.01 Å, 1 Li at 2.04 Å
O ×1 at 0.9485 0.2848 0.2850; neighbours 3 V at 1.99–2.01 Å, 1 Li at 2.03 Å
O ×1 at 0.0423 0.3894 0.4630; neighbours 3 V at 1.92–2.01 Å, 1 Li at 2.02 Å
O ×1 at 0.9580 0.6624 0.0342; neighbours 3 V at 1.95–2.02 Å, 1 Li at 2.04 Å
O ×1 at 0.3380 0.2940 0.5340; neighbours 3 V at 1.95–2.01 Å, 1 Li at 2.03 Å
O ×1 at 0.0393 0.6808 0.2143; neighbours 3 V at 1.90–2.01 Å, 1 Li at 2.04 Å
O ×1 at 0.3304 0.3771 0.7135; neighbours 3 V at 1.94–1.96 Å, 1 Li at 2.05 Å
F ×1 at 0.6658 0.3282 0.6431; neighbours 3 Li at 1.85–1.90 Å, 1 V at 2.11 Å
F ×1 at 0.6482 0.3239 0.3950; neighbours 3 Li at 1.86–1.92 Å, 1 V at 2.13 Å
F ×1 at 0.9961 0.9982 0.3953; neighbours 3 Li at 1.88–1.91 Å, 1 V at 2.13 Å
F ×1 at 0.9988 0.0121 0.1431; neighbours 3 Li at 1.84–1.91 Å, 1 V at 2.10 Å
F ×1 at 0.6745 0.3321 0.1430; neighbours 3 Li at 1.84–1.91 Å, 1 V at 2.10 Å
F ×1 at 0.6742 0.3460 0.8950; neighbours 3 Li at 1.85–1.93 Å, 1 V at 2.13 Å
F ×1 at 0.7143 0.6766 0.2899; neighbours 1 Li at 1.93 Å, 3 V at 2.11–2.26 Å
F ×1 at 0.9535 0.2941 0.7897; neighbours 1 Li at 1.93 Å, 3 V at 2.11–2.25 Å
F ×1 at 0.6284 0.6655 0.4602; neighbours 1 Li at 1.94 Å, 3 V at 2.01–2.15 Å
F ×1 at 0.0387 0.3707 0.9602; neighbours 1 Li at 1.94 Å, 3 V at 2.01–2.15 Å
F ×1 at 0.9519 0.6695 0.5380; neighbours 1 Li at 1.96 Å, 3 V at 2.11–2.22 Å
F ×1 at 0.0271 0.6518 0.7124; neighbours 1 Li at 2.00 Å, 3 V at 2.04–2.14 Å
F ×1 at 0.3420 0.6812 0.1041; neighbours 3 Li at 1.86–1.93 Å, 1 V at 2.01 Å
F ×1 at 0.3397 0.6589 0.8522; neighbours 3 Li at 1.88–1.95 Å, 1 V at 2.04 Å
F ×1 at 0.0029 0.0016 0.8954; neighbours 3 Li at 1.87–1.91 Å, 1 V at 2.13 Å
F ×1 at 0.0058 0.9899 0.6430; neighbours 3 Li at 1.84–1.92 Å, 1 V at 2.10 Å
F ×1 at 0.3208 0.6589 0.6040; neighbours 3 Li at 1.87–1.93 Å, 1 V at 2.01 Å
F ×1 at 0.3312 0.6670 0.3519; neighbours 3 Li at 1.89–1.94 Å, 1 V at 2.03 Å
F ×1 at 0.3398 0.0485 0.2896; neighbours 1 Li at 1.93 Å, 3 V at 2.10–2.26 Å
F ×1 at 0.3226 0.9440 0.4605; neighbours 1 Li at 1.96 Å, 3 V at 2.07–2.15 Å
F ×1 at 0.7185 0.6653 0.7894; neighbours 1 Li at 1.94 Å, 3 V at 2.15–2.18 Å
F ×1 at 0.6237 0.6757 0.9605; neighbours 1 Li at 1.96 Å, 3 V at 2.07–2.16 Å
F ×1 at 0.7206 0.0474 0.0378; neighbours 1 Li at 1.95 Å, 3 V at 2.11–2.23 Å
F ×1 at 0.6188 0.9543 0.2112; neighbours 1 Li at 2.00 Å, 3 V at 2.10 Å
Volume 49.4 Å³ per formula unit, formation energy -333 kcal/mol

Rb2PdC2
Space group P-3m1 (No. 164), 5 atoms in the conventional cell
Cell: a = 5.303 Å, c = 5.301 Å
Rb ×2 at 0.3333 0.6667 0.2813; neighbours 6 C at 3.11–3.55 Å, 3 Pd at 3.41 Å, 14 Rb at 3.84–5.30 Å
Pd ×1 at 0.0000 0.0000 0.0000; neighbours 2 C at 2.02 Å, 6 Rb at 3.41 Å
C ×2 at 0.0000 0.0000 0.6189; neighbours 1 C at 1.26 Å, 1 Pd at 2.02 Å, 6 Rb at 3.11–3.55 Å
Volume 129.1 Å³ per formula unit, formation energy -3 kcal/mol
Same arrangement of atoms: Cs2PtC2, Cs2PdC2, Rb2PtC2

Li5Fe3Nb2O10
Space group P1 (No. 1), 20 atoms in the conventional cell
Cell: a = 5.158 Å, b = 5.179 Å, c = 7.863 Å, α = 71.74 °, β = 71.35 °, γ = 79.67 °
Li ×1 at 0.4897 0.9995 0.5002; neighbours 6 O at 2.02–2.16 Å
Li ×1 at 0.2318 0.4895 0.5974; neighbours 6 O at 2.04–2.30 Å
Li ×1 at 0.7750 0.5128 0.4010; neighbours 6 O at 2.05–2.26 Å
Li ×1 at 0.4028 0.4903 0.2120; neighbours 6 O at 2.10–2.32 Å
Li ×1 at 0.5992 0.5090 0.7905; neighbours 6 O at 2.07–2.32 Å
Nb ×1 at 0.0871 0.9905 0.3109; neighbours 6 O at 1.97–2.12 Å, 1 Nb at 2.85 Å
Nb ×1 at 0.8926 0.0137 0.6886; neighbours 6 O at 1.92–2.10 Å, 1 Nb at 2.85 Å
Fe ×1 at 0.0018 0.5037 0.9992; neighbours 6 O at 2.02–2.21 Å
Fe ×1 at 0.7026 0.0023 0.1059; neighbours 6 O at 2.07–2.19 Å
Fe ×1 at 0.3174 0.9898 0.8940; neighbours 6 O at 2.04–2.21 Å
O ×1 at 0.0560 0.7518 0.1588; neighbours 1 Nb at 2.03 Å, 2 Li at 2.11–2.16 Å, 3 Fe at 2.12–2.21 Å
O ×1 at 0.9360 0.2297 0.8537; neighbours 1 Nb at 2.04 Å, 3 Fe at 2.07–2.21 Å, 2 Li at 2.14–2.30 Å
O ×1 at 0.3248 0.2345 0.0568; neighbours 3 Fe at 2.04–2.18 Å, 1 Nb at 2.12 Å, 2 Li at 2.22–2.32 Å
O ×1 at 0.6746 0.7491 0.9362; neighbours 3 Fe at 2.02–2.19 Å, 2 Li at 2.09–2.32 Å, 1 Nb at 2.10 Å
O ×1 at 0.1502 0.2392 0.4554; neighbours 4 Li at 2.02–2.26 Å, 2 Nb at 2.04–2.09 Å
O ×1 at 0.8506 0.7558 0.5478; neighbours 2 Nb at 2.02–2.06 Å, 4 Li at 2.11–2.26 Å
O ×1 at 0.2351 0.7703 0.7448; neighbours 2 Fe at 2.04–2.16 Å, 1 Nb at 2.06 Å, 3 Li at 2.08–2.17 Å
O ×1 at 0.7675 0.2452 0.2586; neighbours 1 Nb at 1.99 Å, 3 Li at 2.05–2.16 Å, 2 Fe at 2.12–2.17 Å
O ×1 at 0.4345 0.7772 0.3405; neighbours 1 Nb at 1.97 Å, 4 Li at 2.06–2.17 Å, 1 Fe at 2.07 Å
O ×1 at 0.5708 0.2460 0.6478; neighbours 1 Nb at 1.92 Å, 4 Li at 2.04–2.14 Å, 1 Fe at 2.15 Å
Volume 188.3 Å³ per formula unit, formation energy -1022 kcal/mol

CsMg14La
Space group P-6m2 (No. 187), 16 atoms in the conventional cell
Cell: a = 6.823 Å, c = 10.599 Å
Cs ×1 at 0.6667 0.3333 0.5000; neighbours 18 Mg at 3.41–4.76 Å, 2 La at 5.30 Å
La ×1 at 0.6667 0.3333 0.0000; neighbours 12 Mg at 3.31–3.41 Å, 2 Cs at 5.30 Å
Mg ×3 at 0.6745 0.8372 0.0000; neighbours 10 Mg at 3.17–3.49 Å, 2 La at 3.41 Å
Mg ×3 at 0.6769 0.8384 0.5000; neighbours 10 Mg at 3.31–3.52 Å, 2 Cs at 3.41 Å
Mg ×6 at 0.8447 0.1553 0.2408; neighbours 8 Mg at 3.17–3.42 Å, 1 La at 3.31 Å, 1 Cs at 3.46 Å
Mg ×2 at 0.3333 0.6667 0.2486; neighbours 12 Mg at 3.32–3.42 Å, 3 Cs at 4.76 Å
Volume 427.3 Å³ per formula unit, formation energy 52 kcal/mol